Polymorphs of Sc2MnGe (calculated, from a machine-learned potential, ±0.6 kcal/mol)

A) Fm-3m, 72.8 Å³ per formula unit, energy above the lowest 0.0 kcal/mol
   Sc: 4 Ge at 2.87 Å, 4 Mn at 2.87 Å, 6 Sc at 3.31 Å
   Mn: 8 Sc at 2.87 Å, 6 Ge at 3.31 Å
   Ge: 8 Sc at 2.87 Å, 6 Mn at 3.31 Å

B) F-43m, 66.6 Å³ per formula unit, energy above the lowest 14.6 kcal/mol
   Sc: 4 Ge at 2.79 Å, 4 Sc at 2.79 Å, 6 Mn at 3.22 Å
   Sc: 4 Mn at 2.79 Å, 4 Sc at 2.79 Å, 6 Ge at 3.22 Å
   Mn: 10 Sc at 2.79–3.22 Å, 4 Ge at 2.79 Å
   Ge: 10 Sc at 2.79–3.22 Å, 4 Mn at 2.79 Å